## Crystal structures (computed, machine-learned potential, ±0.03 eV/atom)

LiFeF4
Space group Pnma (No. 62), 24 atoms in the conventional cell
Cell: a = 10.921 Å, b = 5.566 Å, c = 4.798 Å
Li ×4; neighbours 4 F at 1.78–1.98 Å
Fe ×4; neighbours 6 F at 1.84–2.00 Å
F ×4; neighbours 1 Li at 1.78 Å, 1 Fe at 1.84 Å
F ×4; neighbours 1 Li at 1.81 Å, 1 Fe at 1.84 Å
F ×8; neighbours 2 Fe at 1.97–2.00 Å, 1 Li at 1.98 Å
Volume 72.9 Å³ per formula unit, formation energy -2.741 eV/atom

Li3CuSiO4
Space group C2/c (No. 15), 144 atoms in the conventional cell
Cell: a = 14.936 Å, b = 12.698 Å, c = 10.115 Å, β = 128.65 °
Li ×8; neighbours 4 O at 1.89–2.07 Å
Li ×8; neighbours 4 O at 1.87–2.34 Å
Li ×8; neighbours 4 O at 1.90–2.19 Å
Li ×8; neighbours 4 O at 1.89–2.15 Å
Li ×8; neighbours 4 O at 1.85–2.06 Å
Li ×8; neighbours 4 O at 1.89–2.07 Å
Cu ×8; neighbours 2 O at 1.84 Å
Cu ×8; neighbours 2 O at 1.88–1.91 Å
Si ×8; neighbours 4 O at 1.61–1.66 Å
Si ×8; neighbours 4 O at 1.62–1.66 Å
O ×8; neighbours 1 Si at 1.62 Å, 4 Li at 1.87–2.34 Å
O ×8; neighbours 1 Si at 1.65 Å, 1 Cu at 1.88 Å, 3 Li at 1.92–2.15 Å
O ×8; neighbours 1 Si at 1.64 Å, 1 Cu at 1.85 Å, 2 Li at 1.89–1.96 Å
O ×8; neighbours 1 Si at 1.66 Å, 1 Cu at 1.91 Å, 3 Li at 2.00–2.03 Å
O ×8; neighbours 1 Si at 1.66 Å, 1 Cu at 1.84 Å, 2 Li at 1.90–1.97 Å
O ×8; neighbours 1 Si at 1.63 Å, 3 Li at 1.89–2.07 Å
O ×8; neighbours 1 Si at 1.61 Å, 3 Li at 1.85–1.99 Å
O ×8; neighbours 1 Si at 1.64 Å, 4 Li at 1.90–2.19 Å
Volume 93.6 Å³ per formula unit, formation energy -2.340 eV/atom